## Relaxed crystal structure (computed, machine-learned potential, ±0.05 eV/atom)

LaNi5P3
Space group Cmcm (No. 63), 36 atoms in the conventional cell
Cell: a = 3.624 Å, b = 11.668 Å, c = 11.467 Å
La ×4; neighbours 7 P at 3.06–3.25 Å, 14 Ni at 3.21–3.67 Å, 2 La at 3.62 Å
Ni ×8; neighbours 4 P at 2.26–2.32 Å, 5 Ni at 2.41–2.65 Å, 3 La at 3.31–3.55 Å
Ni ×8; neighbours 4 P at 2.17–2.38 Å, 5 Ni at 2.44–2.68 Å, 3 La at 3.21–3.67 Å
Ni ×4; neighbours 4 P at 2.32 Å, 6 Ni at 2.44–2.53 Å, 2 La at 3.44 Å
P ×4; neighbours 6 Ni at 2.29 Å, 3 La at 3.16–3.25 Å
P ×8; neighbours 7 Ni at 2.17–2.38 Å, 2 La at 3.06 Å
Volume 121.2 Å³ per formula unit, formation energy -0.866 eV/atom